Crystal structure (computed, ±0.03 eV/atom)

TlAgBr3
Space group Cm (No. 8), 10 atoms in the conventional cell
Cell: a = 7.423 Å, b = 7.428 Å, c = 5.254 Å, β = 90.26 °
Tl ×2; neighbours 8 Br at 3.50–3.78 Å
Ag ×2; neighbours 6 Br at 2.62 Å
Br ×4; neighbours 2 Ag at 2.62 Å, 2 Tl at 3.50–3.56 Å
Br ×2; neighbours 2 Ag at 2.63 Å, 4 Tl at 3.66–3.78 Å
Volume 144.8 Å³ per formula unit, formation energy −0.481 eV/atom